Relaxed crystal structures (calculated, ±0.05 eV/atom)

### MnGa6
Space group Cmcm (No. 63), 28 atoms in the conventional cell
Cell: a = 7.534 Å, b = 6.527 Å, c = 8.982 Å
Mn ×4; neighbours 10 Ga at 2.46–2.64 Å
Ga ×8; neighbours 9 Ga at 2.61–2.91 Å, 2 Mn at 2.62 Å
Ga ×8; neighbours 1 Mn at 2.46 Å, 10 Ga at 2.47–2.99 Å
Ga ×8; neighbours 2 Mn at 2.55–2.64 Å, 9 Ga at 2.74–2.99 Å
Volume 110.4 Å³ per formula unit, formation energy -0.048 eV/atom

### Rb6Na2U2C6O23
Space group P-6 (No. 174), 39 atoms in the conventional cell
Cell: a = 9.340 Å, c = 8.450 Å
Rb ×6; neighbours 9 O at 2.79–3.42 Å
Na ×1; neighbours 8 O at 2.38–2.97 Å
Na ×1; neighbours 8 O at 2.40–2.97 Å
U ×1; neighbours 8 O at 1.82–2.43 Å
U ×1; neighbours 8 O at 1.81–2.43 Å
C ×3; neighbours 3 O at 1.25–1.30 Å
C ×3; neighbours 3 O at 1.25–1.30 Å
O ×3; neighbours 1 C at 1.30 Å, 1 U at 2.43 Å, 2 Rb at 2.79 Å
O ×3; neighbours 1 C at 1.30 Å, 1 U at 2.43 Å, 2 Rb at 2.79 Å
O ×3; neighbours 1 C at 1.25 Å, 1 Na at 2.38 Å, 2 Rb at 2.94 Å
O ×3; neighbours 1 C at 1.25 Å, 1 Na at 2.40 Å, 2 Rb at 2.94 Å
O ×2; neighbours 1 U at 1.82 Å, 1 Na at 2.41 Å, 3 Rb at 3.36 Å
O ×2; neighbours 1 U at 1.81 Å, 1 Na at 2.41 Å, 3 Rb at 3.36 Å
O ×3; neighbours 1 C at 1.30 Å, 1 U at 2.42 Å, 2 Rb at 2.85 Å, 1 Na at 2.97 Å
O ×3; neighbours 1 C at 1.30 Å, 1 U at 2.42 Å, 2 Rb at 2.87 Å, 1 Na at 2.97 Å
O ×1; neighbours 6 Rb at 3.42 Å
Volume 638.4 Å³ per formula unit, formation energy -2.131 eV/atom

### Li2MgSi
Space group F-43m (No. 216), 16 atoms in the conventional cell
Cell: a = 6.343 Å
Li ×4; neighbours 4 Li at 2.75 Å, 4 Mg at 2.75 Å
Li ×4; neighbours 4 Si at 2.75 Å, 4 Li at 2.75 Å, 6 Mg at 3.17 Å
Mg ×4; neighbours 10 Li at 2.75–3.17 Å, 4 Si at 2.75 Å
Si ×4; neighbours 4 Mg at 2.75 Å, 4 Li at 2.75 Å
Volume 63.8 Å³ per formula unit, formation energy -0.262 eV/atom

### VCoAs
Space group Pnma (No. 62), 12 atoms in the conventional cell
Cell: a = 6.022 Å, b = 3.682 Å, c = 6.912 Å
V ×4; neighbours 5 As at 2.49–2.63 Å, 6 Co at 2.74–2.84 Å, 6 V at 3.06–3.68 Å
Co ×4; neighbours 4 As at 2.30–2.34 Å, 2 Co at 2.64 Å, 6 V at 2.74–2.84 Å
As ×4; neighbours 4 Co at 2.30–2.34 Å, 5 V at 2.49–2.63 Å
Volume 38.3 Å³ per formula unit, formation energy -0.504 eV/atom